Relaxed crystal structures (calculated, from a machine-learned potential, ±0.03 eV per atom)

Fe5SbP6O24
Space group R3 (No. 146), 108 atoms in the conventional cell
Cell: a = 8.538 Å, c = 20.597 Å
Fe ×3; neighbours 6 O at 2.10–2.24 Å
Fe ×3; neighbours 6 O at 1.93–2.06 Å
Fe ×3; neighbours 6 O at 2.14–2.16 Å
Fe ×3; neighbours 6 O at 1.91–2.06 Å
Fe ×3; neighbours 6 O at 1.91–2.04 Å
Sb ×3; neighbours 6 O at 1.91–1.98 Å
P ×9; neighbours 4 O at 1.49–1.56 Å
P ×9; neighbours 4 O at 1.50–1.60 Å
O ×9; neighbours 1 P at 1.49 Å, 1 Fe at 1.91 Å
O ×9; neighbours 1 P at 1.53 Å, 2 Fe at 2.06–2.10 Å
O ×9; neighbours 1 P at 1.56 Å, 1 Sb at 1.91 Å
O ×9; neighbours 1 P at 1.53 Å, 2 Fe at 2.06–2.14 Å
O ×9; neighbours 1 P at 1.50 Å, 1 Fe at 1.91 Å
O ×9; neighbours 1 P at 1.60 Å, 1 Sb at 1.98 Å, 1 Fe at 2.24 Å
O ×9; neighbours 1 P at 1.53 Å, 2 Fe at 2.04–2.16 Å
O ×9; neighbours 1 P at 1.50 Å, 1 Fe at 1.93 Å
Volume 433.4 Å³ per formula unit, formation energy -78.42 eV per formula unit

---

Fe2SbP3O12
Space group R-3c (No. 167), 108 atoms in the conventional cell
Cell: a = 8.553 Å, c = 21.528 Å
Fe ×12; neighbours 6 O at 1.91–2.08 Å
Sb ×6; neighbours 6 O at 2.30 Å
P ×18; neighbours 4 O at 1.51–1.55 Å
O ×36; neighbours 1 P at 1.51 Å, 1 Fe at 1.91 Å
O ×36; neighbours 1 P at 1.55 Å, 1 Fe at 2.08 Å, 1 Sb at 2.30 Å
Volume 227.3 Å³ per formula unit, formation energy -38.48 eV per formula unit

---

Fe3SbP4O16
Space group Pm (No. 6), 24 atoms in the conventional cell
Cell: a = 4.858 Å, b = 5.861 Å, c = 9.963 Å, β = 90.37 °
Fe ×1; neighbours 6 O at 1.91–2.14 Å
Fe ×1; neighbours 6 O at 1.93–2.13 Å
Fe ×1; neighbours 6 O at 1.92–2.14 Å
Sb ×1; neighbours 6 O at 2.09–2.37 Å
P ×1; neighbours 4 O at 1.50–1.57 Å
P ×1; neighbours 4 O at 1.51–1.57 Å
P ×1; neighbours 4 O at 1.50–1.56 Å
P ×1; neighbours 4 O at 1.50–1.56 Å
O ×1; neighbours 1 P at 1.50 Å, 1 Fe at 1.99 Å
O ×2; neighbours 1 P at 1.57 Å, 1 Fe at 2.13 Å, 1 Sb at 2.23 Å
O ×1; neighbours 1 P at 1.52 Å, 1 Fe at 1.91 Å
O ×1; neighbours 1 P at 1.52 Å, 1 Sb at 2.09 Å
O ×2; neighbours 1 P at 1.57 Å, 2 Fe at 2.06–2.14 Å
O ×1; neighbours 1 P at 1.52 Å, 1 Fe at 1.96 Å
O ×1; neighbours 1 P at 1.50 Å, 1 Fe at 1.91 Å
O ×2; neighbours 1 P at 1.56 Å, 1 Fe at 2.01 Å, 1 Sb at 2.37 Å
O ×1; neighbours 1 P at 1.51 Å, 1 Fe at 1.92 Å
O ×1; neighbours 1 P at 1.51 Å, 1 Fe at 1.93 Å
O ×2; neighbours 1 P at 1.56 Å, 2 Fe at 2.04–2.14 Å
O ×1; neighbours 1 P at 1.50 Å, 1 Sb at 2.23 Å
Volume 283.6 Å³ per formula unit, formation energy -51.07 eV per formula unit

---

Fe3TiSb2P6O24
Space group R3 (No. 146), 108 atoms in the conventional cell
Cell: a = 8.511 Å, c = 22.293 Å
Ti ×3; neighbours 6 O at 1.92–1.94 Å
Fe ×3; neighbours 6 O at 1.87–2.16 Å
Fe ×3; neighbours 6 O at 2.08 Å
Fe ×3; neighbours 6 O at 1.89–2.13 Å
Sb ×3; neighbours 3 O at 2.02 Å
Sb ×3; neighbours 3 O at 2.06 Å
P ×9; neighbours 4 O at 1.49–1.59 Å
P ×9; neighbours 4 O at 1.50–1.59 Å
O ×9; neighbours 1 P at 1.49 Å, 1 Fe at 2.08 Å
O ×9; neighbours 1 P at 1.59 Å, 1 Sb at 2.02 Å, 1 Fe at 2.16 Å
O ×9; neighbours 1 P at 1.52 Å, 1 Ti at 1.92 Å
O ×9; neighbours 1 P at 1.50 Å, 1 Fe at 2.09 Å
O ×9; neighbours 1 P at 1.52 Å, 1 Fe at 1.87 Å
O ×9; neighbours 1 P at 1.53 Å, 1 Ti at 1.94 Å
O ×9; neighbours 1 P at 1.59 Å, 1 Sb at 2.06 Å, 1 Fe at 2.13 Å
O ×9; neighbours 1 P at 1.52 Å, 1 Fe at 1.89 Å
Volume 466.1 Å³ per formula unit, formation energy -81.62 eV per formula unit

---

FeTi3Sb2P6O24
Space group P1 (No. 1), 36 atoms in the conventional cell
Cell: a = 8.554 Å, b = 8.555 Å, c = 8.936 Å, α = 118.27 °, β = 90.12 °, γ = 119.92 °
Ti ×1; neighbours 6 O at 1.97–2.08 Å
Ti ×1; neighbours 6 O at 1.81–2.12 Å
Ti ×1; neighbours 6 O at 1.97–2.07 Å
Fe ×1; neighbours 6 O at 1.98–2.32 Å
Sb ×1; neighbours 3 O at 2.02 Å
Sb ×1; neighbours 3 O at 2.04 Å
P ×1; neighbours 4 O at 1.49–1.58 Å
P ×1; neighbours 4 O at 1.50–1.57 Å
P ×1; neighbours 4 O at 1.49–1.58 Å
P ×1; neighbours 4 O at 1.51–1.62 Å
P ×1; neighbours 4 O at 1.50–1.63 Å
P ×1; neighbours 4 O at 1.50–1.62 Å
O ×1; neighbours 1 P at 1.56 Å, 1 Ti at 1.81 Å
O ×1; neighbours 1 P at 1.56 Å, 1 Ti at 1.81 Å
O ×1; neighbours 1 P at 1.51 Å, 1 Ti at 2.05 Å
O ×1; neighbours 1 P at 1.56 Å, 1 Ti at 1.81 Å
O ×1; neighbours 1 P at 1.51 Å, 1 Fe at 1.99 Å
O ×1; neighbours 1 P at 1.62 Å, 1 Sb at 2.06 Å, 1 Ti at 2.12 Å
O ×1; neighbours 1 P at 1.51 Å, 1 Ti at 2.04 Å
O ×1; neighbours 1 P at 1.63 Å, 1 Sb at 2.04 Å, 1 Ti at 2.10 Å
O ×1; neighbours 1 P at 1.49 Å, 1 Ti at 2.08 Å
O ×1; neighbours 1 P at 1.62 Å, 1 Sb at 2.05 Å, 1 Ti at 2.12 Å
O ×1; neighbours 1 P at 1.58 Å, 1 Sb at 2.02 Å, 1 Fe at 2.32 Å
O ×1; neighbours 1 P at 1.50 Å, 1 Ti at 2.02 Å
O ×1; neighbours 1 P at 1.51 Å, 1 Fe at 1.99 Å
O ×1; neighbours 1 P at 1.52 Å, 1 Ti at 1.97 Å
O ×1; neighbours 1 P at 1.50 Å, 1 Ti at 2.01 Å
O ×1; neighbours 1 P at 1.51 Å, 1 Fe at 1.98 Å
O ×1; neighbours 1 P at 1.50 Å, 1 Ti at 2.07 Å
O ×1; neighbours 1 P at 1.57 Å, 1 Sb at 2.02 Å, 1 Fe at 2.31 Å
O ×1; neighbours 1 P at 1.50 Å, 1 Ti at 2.07 Å
O ×1; neighbours 1 P at 1.49 Å, 1 Ti at 2.05 Å
O ×1; neighbours 1 P at 1.50 Å, 1 Ti at 2.02 Å
O ×1; neighbours 1 P at 1.58 Å, 1 Sb at 2.02 Å, 1 Fe at 2.25 Å
O ×1; neighbours 1 P at 1.50 Å, 1 Ti at 2.04 Å
O ×1; neighbours 1 P at 1.51 Å, 1 Ti at 1.97 Å
Volume 474.2 Å³ per formula unit, formation energy -88.96 eV per formula unit

---

Fe2Ti3SbP6O24
Space group R3 (No. 146), 108 atoms in the conventional cell
Cell: a = 8.686 Å, c = 20.134 Å
Ti ×3; neighbours 6 O at 2.01–2.08 Å
Ti ×3; neighbours 6 O at 1.86–1.98 Å
Ti ×3; neighbours 6 O at 1.86–2.06 Å
Fe ×3; neighbours 6 O at 2.11–2.16 Å
Fe ×3; neighbours 6 O at 2.21 Å
Sb ×3; neighbours 6 O at 2.20–2.25 Å
P ×9; neighbours 4 O at 1.50–1.56 Å
P ×9; neighbours 4 O at 1.51–1.55 Å
O ×9; neighbours 1 P at 1.53 Å, 1 Ti at 1.86 Å
O ×9; neighbours 1 P at 1.53 Å, 1 Ti at 2.08 Å, 1 Fe at 2.11 Å
O ×9; neighbours 1 P at 1.50 Å, 1 Sb at 2.25 Å
O ×9; neighbours 1 P at 1.54 Å, 1 Ti at 1.98 Å, 1 Fe at 2.21 Å
O ×9; neighbours 1 P at 1.51 Å, 1 Ti at 2.01 Å
O ×9; neighbours 1 P at 1.55 Å, 1 Fe at 2.16 Å, 1 Sb at 2.20 Å
O ×9; neighbours 1 P at 1.54 Å, 1 Ti at 2.06 Å, 1 Fe at 2.21 Å
O ×9; neighbours 1 P at 1.56 Å, 1 Ti at 1.86 Å
Volume 438.5 Å³ per formula unit, formation energy -90.43 eV per formula unit

---

Fe3V2SbP6O24
Space group R3 (No. 146), 108 atoms in the conventional cell
Cell: a = 8.530 Å, c = 20.665 Å
V ×3; neighbours 6 O at 2.13–2.23 Å
V ×3; neighbours 6 O at 2.15–2.16 Å
Fe ×3; neighbours 6 O at 1.94–2.06 Å
Fe ×3; neighbours 6 O at 1.91–2.06 Å
Fe ×3; neighbours 6 O at 1.92–2.05 Å
Sb ×3; neighbours 6 O at 1.91–1.99 Å
P ×9; neighbours 4 O at 1.49–1.56 Å
P ×9; neighbours 4 O at 1.50–1.60 Å
O ×9; neighbours 1 P at 1.49 Å, 1 Fe at 1.92 Å
O ×9; neighbours 1 P at 1.53 Å, 1 Fe at 2.06 Å, 1 V at 2.13 Å
O ×9; neighbours 1 P at 1.56 Å, 1 Sb at 1.91 Å
O ×9; neighbours 1 P at 1.53 Å, 1 Fe at 2.06 Å, 1 V at 2.15 Å
O ×9; neighbours 1 P at 1.50 Å, 1 Fe at 1.91 Å
O ×9; neighbours 1 P at 1.60 Å, 1 Sb at 1.99 Å, 1 V at 2.23 Å
O ×9; neighbours 1 P at 1.53 Å, 1 Fe at 2.05 Å, 1 V at 2.16 Å
O ×9; neighbours 1 P at 1.50 Å, 1 Fe at 1.94 Å
Volume 434.1 Å³ per formula unit, formation energy -81.48 eV per formula unit

---

Fe2V3SbP6O24
Space group P1 (No. 1), 36 atoms in the conventional cell
Cell: a = 8.448 Å, b = 8.463 Å, c = 8.528 Å, α = 60.30 °, β = 60.42 °, γ = 60.57 °
V ×1; neighbours 6 O at 1.94–2.05 Å
V ×1; neighbours 6 O at 1.92–2.05 Å
V ×1; neighbours 6 O at 1.92–2.04 Å
Fe ×1; neighbours 6 O at 2.11–2.26 Å
Fe ×1; neighbours 6 O at 2.13–2.20 Å
Sb ×1; neighbours 6 O at 1.91–1.99 Å
P ×1; neighbours 4 O at 1.49–1.56 Å
P ×1; neighbours 4 O at 1.48–1.56 Å
P ×1; neighbours 4 O at 1.49–1.56 Å
P ×1; neighbours 4 O at 1.49–1.60 Å
P ×1; neighbours 4 O at 1.49–1.60 Å
P ×1; neighbours 4 O at 1.50–1.60 Å
O ×1; neighbours 1 P at 1.48 Å, 1 V at 1.96 Å
O ×1; neighbours 1 P at 1.49 Å, 1 V at 1.93 Å
O ×1; neighbours 1 P at 1.49 Å, 1 V at 1.92 Å
O ×1; neighbours 1 P at 1.53 Å, 1 V at 2.05 Å, 1 Fe at 2.11 Å
O ×1; neighbours 1 P at 1.56 Å, 1 Sb at 1.91 Å
O ×1; neighbours 1 P at 1.53 Å, 1 V at 2.05 Å, 1 Fe at 2.13 Å
O ×1; neighbours 1 P at 1.54 Å, 1 V at 2.03 Å, 1 Fe at 2.12 Å
O ×1; neighbours 1 P at 1.53 Å, 1 V at 2.00 Å, 1 Fe at 2.18 Å
O ×1; neighbours 1 P at 1.49 Å, 1 V at 1.96 Å
O ×1; neighbours 1 P at 1.53 Å, 1 V at 2.03 Å, 1 Fe at 2.17 Å
O ×1; neighbours 1 P at 1.60 Å, 1 Sb at 1.98 Å, 1 Fe at 2.26 Å
O ×1; neighbours 1 P at 1.50 Å, 1 V at 1.93 Å
O ×1; neighbours 1 P at 1.56 Å, 1 Sb at 1.91 Å
O ×1; neighbours 1 P at 1.54 Å, 1 V at 2.00 Å, 1 Fe at 2.16 Å
O ×1; neighbours 1 P at 1.53 Å, 1 V at 2.01 Å, 1 Fe at 2.18 Å
O ×1; neighbours 1 P at 1.56 Å, 1 Sb at 1.91 Å
O ×1; neighbours 1 P at 1.54 Å, 1 V at 1.99 Å, 1 Fe at 2.20 Å
O ×1; neighbours 1 P at 1.60 Å, 1 Sb at 1.98 Å, 1 Fe at 2.24 Å
O ×1; neighbours 1 P at 1.53 Å, 1 V at 2.04 Å, 1 Fe at 2.14 Å
O ×1; neighbours 1 P at 1.50 Å, 1 V at 1.92 Å
O ×1; neighbours 1 P at 1.60 Å, 1 Sb at 1.99 Å, 1 Fe at 2.23 Å
O ×1; neighbours 1 P at 1.50 Å, 1 V at 1.95 Å
O ×1; neighbours 1 P at 1.51 Å, 1 V at 1.94 Å
O ×1; neighbours 1 P at 1.49 Å, 1 V at 1.98 Å
Volume 435.3 Å³ per formula unit, formation energy -85.00 eV per formula unit


Relaxed crystal structure (±0.7 kcal/mol per atom)

Fe3SiP5O19
Space group P2_1 (No. 4), 112 atoms in the conventional cell
Cell: a = 14.327 Å, b = 7.445 Å, c = 14.340 Å, β = 119.79 °
Fe ×2 at 0.6628 0.7234 0.9749; neighbours 6 O at 1.89–2.20 Å
Fe ×2 at 0.6787 0.2010 0.6497; neighbours 6 O at 1.89–2.14 Å
Fe ×2 at 0.3226 0.2972 0.3363; neighbours 6 O at 1.89–2.18 Å
Fe ×2 at 0.0290 0.7129 0.6816; neighbours 6 O at 1.89–2.17 Å
Fe ×2 at 0.3434 0.8175 0.0156; neighbours 6 O at 1.89–2.14 Å
Fe ×2 at 0.9881 0.8095 0.3243; neighbours 6 O at 1.89–2.16 Å
Si ×2 at 0.6659 0.0413 0.3317; neighbours 4 O at 1.58–1.61 Å
Si ×2 at 0.6652 0.4649 0.3316; neighbours 4 O at 1.58–1.61 Å
P ×2 at 0.5775 0.0083 0.0942; neighbours 4 O at 1.50–1.57 Å
P ×2 at 0.7808 0.5123 0.5647; neighbours 4 O at 1.50–1.57 Å
P ×2 at 0.2150 0.0233 0.7818; neighbours 4 O at 1.51–1.57 Å
P ×2 at 0.0959 0.5031 0.5179; neighbours 4 O at 1.50–1.57 Å
P ×2 at 0.0845 0.5057 0.2322; neighbours 4 O at 1.50–1.59 Å
P ×2 at 0.5175 0.9898 0.4208; neighbours 4 O at 1.50–1.57 Å
P ×2 at 0.8540 0.0381 0.0811; neighbours 4 O at 1.50–1.59 Å
P ×2 at 0.0117 0.0744 0.9958; neighbours 4 O at 1.44–1.57 Å
P ×2 at 0.7700 0.4953 0.8506; neighbours 4 O at 1.50–1.60 Å
P ×2 at 0.4321 0.5118 0.2148; neighbours 4 O at 1.50–1.58 Å
O ×2 at 0.4524 0.1608 0.3811; neighbours 1 P at 1.51 Å, 1 Fe at 1.93 Å
O ×2 at 0.3628 0.5042 0.2685; neighbours 1 P at 1.53 Å, 2 Fe at 2.05–2.14 Å
O ×2 at 0.6061 0.0020 0.5388; neighbours 1 P at 1.53 Å, 2 Fe at 2.04–2.18 Å
O ×2 at 0.4264 0.4597 0.6480; neighbours 1 P at 1.57 Å, 1 Si at 1.61 Å
O ×2 at 0.5506 0.5405 0.3095; neighbours 1 P at 1.58 Å, 1 Si at 1.61 Å
O ×2 at 0.9535 0.8403 0.5508; neighbours 1 P at 1.50 Å, 1 Fe at 1.89 Å
O ×2 at 0.7849 0.8807 0.0202; neighbours 1 P at 1.50 Å, 1 Fe at 1.93 Å
O ×2 at 0.5459 0.3219 0.5938; neighbours 1 P at 1.50 Å, 1 Fe at 1.89 Å
O ×2 at 0.3366 0.7530 0.6689; neighbours 2 Si at 1.58 Å
O ×2 at 0.1429 0.1821 0.7283; neighbours 1 P at 1.51 Å, 1 Fe at 1.89 Å
O ×2 at 0.9504 0.7464 0.0173; neighbours 1 P at 1.44 Å
O ×2 at 0.5411 0.5122 0.9349; neighbours 1 P at 1.54 Å, 2 Fe at 2.04–2.20 Å
O ×2 at 0.7343 0.3340 0.5722; neighbours 1 P at 1.51 Å, 1 Fe at 1.93 Å
O ×2 at 0.5930 0.1712 0.8583; neighbours 1 P at 1.50 Å, 1 Fe at 1.91 Å
O ×2 at 0.6879 0.5425 0.2399; neighbours 1 P at 1.57 Å, 1 Si at 1.61 Å
O ×2 at 0.2713 0.1733 0.4170; neighbours 1 P at 1.50 Å, 1 Fe at 1.89 Å
O ×2 at 0.8372 0.3434 0.2631; neighbours 1 P at 1.51 Å, 1 Fe at 1.93 Å
O ×2 at 0.0300 0.3436 0.2454; neighbours 1 P at 1.50 Å, 1 Fe at 1.91 Å
O ×2 at 0.9525 0.0716 0.0614; neighbours 2 P at 1.55–1.59 Å
O ×2 at 0.2307 0.1689 0.2039; neighbours 1 P at 1.51 Å, 1 Fe at 1.94 Å
O ×2 at 0.2588 0.8317 0.2192; neighbours 1 P at 1.50 Å, 1 Fe at 1.90 Å
O ×2 at 0.0968 0.0141 0.3638; neighbours 1 P at 1.53 Å, 2 Fe at 2.05–2.17 Å
O ×2 at 0.7031 0.5133 0.9065; neighbours 1 P at 1.53 Å, 2 Fe at 2.07–2.14 Å
O ×2 at 0.2202 0.4681 0.5749; neighbours 1 P at 1.57 Å, 1 Si at 1.61 Å
O ×2 at 0.7935 0.9995 0.6964; neighbours 1 P at 1.53 Å, 2 Fe at 2.08–2.12 Å
O ×2 at 0.2660 0.0314 0.9041; neighbours 1 P at 1.53 Å, 2 Fe at 2.08–2.14 Å
O ×2 at 0.9273 0.1784 0.5427; neighbours 1 P at 1.51 Å, 1 Fe at 1.94 Å
O ×2 at 0.6118 0.1875 0.0720; neighbours 1 P at 1.51 Å, 1 Fe at 1.93 Å
O ×2 at 0.7594 0.5344 0.4465; neighbours 1 P at 1.57 Å, 1 Si at 1.61 Å
O ×2 at 0.3536 0.4688 0.7821; neighbours 1 P at 1.57 Å, 1 Si at 1.61 Å
O ×2 at 0.0405 0.6831 0.2427; neighbours 1 P at 1.50 Å, 1 Fe at 1.92 Å
O ×2 at 0.4280 0.3327 0.1631; neighbours 1 P at 1.51 Å, 1 Fe at 1.93 Å
O ×2 at 0.9076 0.0125 0.2030; neighbours 1 P at 1.53 Å, 2 Fe at 2.07–2.16 Å
O ×2 at 0.4005 0.3498 0.9566; neighbours 1 P at 1.50 Å, 1 Fe at 1.89 Å
O ×2 at 0.9319 0.9862 0.8855; neighbours 2 P at 1.56–1.59 Å
O ×2 at 0.2043 0.7147 0.9525; neighbours 1 P at 1.50 Å, 1 Fe at 1.89 Å
O ×2 at 0.9345 0.0113 0.3933; neighbours 1 P at 1.54 Å, 2 Fe at 2.06–2.14 Å
O ×2 at 0.1107 0.9456 0.0582; neighbours 2 P at 1.57–1.60 Å
Volume 331.9 Å³ per formula unit, formation energy -1532 kcal/mol